# Relaxed crystal structures (computed, ±5 kJ/mol per atom)

VO2
Space group C2/c (No. 15), 36 atoms in the conventional cell
Cell: a = 5.434 Å, b = 8.233 Å, c = 8.999 Å, β = 95.14 °
V ×4 at 0.0000 0.7558 0.2500; neighbours 6 O at 1.83–2.02 Å, 2 V at 2.81 Å
V ×8 at 0.7553 0.9372 0.0166; neighbours 6 O at 1.73–2.11 Å, 1 V at 2.81 Å
O ×8 at 0.2048 0.7601 0.6353; neighbours 3 V at 1.83–2.02 Å
O ×8 at 0.0902 0.4229 0.6103; neighbours 3 V at 1.73–2.11 Å
O ×8 at 0.0745 0.9206 0.1117; neighbours 3 V at 1.87–1.94 Å
Volume 33.4 Å³ per formula unit, formation energy -700 kJ/mol

CrO3
Space group P2_1/c (No. 14), 16 atoms in the conventional cell
Cell: a = 6.286 Å, b = 4.786 Å, c = 8.234 Å, β = 106.89 °
Cr ×4 at 0.6692 0.5022 0.7902; neighbours 4 O at 1.58–1.78 Å
O ×4 at 0.1650 0.6286 0.3006; neighbours 1 Cr at 1.58 Å
O ×4 at 0.8048 0.6600 0.9559; neighbours 1 Cr at 1.58 Å
O ×4 at 0.4907 0.7366 0.6503; neighbours 2 Cr at 1.76–1.78 Å
Volume 59.3 Å³ per formula unit, formation energy -576 kJ/mol

Zr9Co7In14
Space group Fm-3m (No. 225), 120 atoms in the conventional cell
Cell: a = 13.199 Å
Zr ×32 at 0.3779 0.1221 0.8779; neighbours 4 Co at 2.65–2.79 Å, 7 In at 2.92–3.23 Å, 3 Zr at 3.22 Å
Zr ×4 at 0.0000 0.0000 0.0000; neighbours 12 In at 3.20 Å, 6 Co at 3.64 Å
In ×48 at 0.0000 0.3287 0.6713; neighbours 2 Co at 2.65 Å, 5 In at 2.94–3.20 Å, 5 Zr at 3.20–3.23 Å
In ×8 at 0.2500 0.2500 0.7500; neighbours 4 Zr at 2.92 Å
Co ×24 at 0.0000 0.5000 0.7754; neighbours 4 In at 2.65 Å, 5 Zr at 2.65–3.64 Å, 1 Co at 2.96 Å
Co ×4 at 0.0000 0.0000 0.5000; neighbours 8 Zr at 2.79 Å, 6 Co at 2.96 Å
Volume 574.8 Å³ per formula unit, formation energy -1177 kJ/mol

TlLuMo2O8
Space group Pnma (No. 62), 48 atoms in the conventional cell
Cell: a = 14.813 Å, b = 5.986 Å, c = 8.796 Å
Lu ×4 at 0.1009 0.7500 0.7980; neighbours 6 O at 2.19–2.21 Å
Tl ×4 at 0.3689 0.7500 0.9493; neighbours 5 O at 2.64–3.06 Å
Mo ×4 at 0.0439 0.7500 0.2190; neighbours 4 O at 1.72–1.80 Å
Mo ×4 at 0.2864 0.7500 0.5005; neighbours 4 O at 1.72–1.79 Å
O ×4 at 0.1558 0.7500 0.2693; neighbours 1 Mo at 1.72 Å
O ×4 at 0.0319 0.7500 0.0198; neighbours 1 Mo at 1.76 Å, 1 Lu at 2.20 Å
O ×4 at 0.3613 0.7500 0.6497; neighbours 1 Mo at 1.72 Å, 1 Tl at 2.64 Å
O ×4 at 0.1766 0.7500 0.5845; neighbours 1 Mo at 1.79 Å, 1 Lu at 2.19 Å
O ×8 at 0.1924 0.4978 0.8939; neighbours 1 Mo at 1.78 Å, 1 Lu at 2.20 Å, 1 Tl at 3.06 Å
O ×8 at 0.0110 0.0091 0.7014; neighbours 1 Mo at 1.80 Å, 1 Lu at 2.21 Å, 1 Tl at 2.93 Å
Volume 195.0 Å³ per formula unit, formation energy -2691 kJ/mol

Mg3Y
Space group Pm-3m (No. 221), 4 atoms in the conventional cell
Cell: a = 4.644 Å
Y ×1 at 0.0000 0.0000 0.0000; neighbours 12 Mg at 3.28 Å, 6 Y at 4.64 Å
Mg ×3 at 0.0000 0.5000 0.5000; neighbours 8 Mg at 3.28 Å, 4 Y at 3.28 Å
Volume 100.1 Å³ per formula unit, formation energy -33 kJ/mol

Cs2NaYBr6
Space group Fm-3m (No. 225), 40 atoms in the conventional cell
Cell: a = 11.191 Å
Cs ×8 at 0.7500 0.2500 0.2500; neighbours 12 Br at 3.96 Å
Na ×4 at 0.5000 0.0000 0.0000; neighbours 6 Br at 2.84 Å
Y ×4 at 0.0000 0.0000 0.0000; neighbours 6 Br at 2.76 Å
Br ×24 at 0.7462 0.0000 0.5000; neighbours 1 Y at 2.76 Å, 1 Na at 2.84 Å, 4 Cs at 3.96 Å
Volume 350.4 Å³ per formula unit, formation energy -2055 kJ/mol

Li2CoFeO4
Space group Imma (No. 74), 32 atoms in the conventional cell
Cell: a = 5.711 Å, b = 5.793 Å, c = 8.097 Å
Li ×4 at 0.7500 0.2500 0.7500; neighbours 6 O at 2.11–2.14 Å
Li ×4 at 0.0000 0.5000 0.0000; neighbours 6 O at 2.05–2.07 Å
Fe ×4 at 0.5000 0.5000 0.0000; neighbours 6 O at 2.00 Å
Co ×4 at 0.2500 0.7500 0.7500; neighbours 6 O at 1.94 Å
O ×8 at 0.5000 0.9757 0.7526; neighbours 2 Co at 1.94 Å, 1 Fe at 2.01 Å, 3 Li at 2.05–2.14 Å
O ×8 at 0.7418 0.2500 0.0102; neighbours 1 Co at 1.94 Å, 2 Fe at 2.00 Å, 3 Li at 2.07–2.11 Å
Volume 67.0 Å³ per formula unit, formation energy -1417 kJ/mol

BeY3CrS7
Space group P6_3 (No. 173), 24 atoms in the conventional cell
Cell: a = 9.491 Å, c = 5.979 Å
Y ×6 at 0.3945 0.1542 0.7715; neighbours 7 S at 2.65–2.94 Å
Be ×2 at 0.6667 0.3333 0.3573; neighbours 4 S at 2.09 Å
Cr ×2 at 0.0000 0.0000 0.9455; neighbours 6 S at 2.39–2.43 Å
S ×6 at 0.2291 0.0953 0.1900; neighbours 2 Cr at 2.39–2.43 Å, 3 Y at 2.83–2.94 Å
S ×6 at 0.5213 0.4217 0.4909; neighbours 1 Be at 2.10 Å, 3 Y at 2.65–2.87 Å
S ×2 at 0.6667 0.3333 0.0079; neighbours 1 Be at 2.09 Å, 3 Y at 2.68 Å
Volume 233.2 Å³ per formula unit, formation energy -2190 kJ/mol


# Relaxed crystal structure (±0.03 eV per atom)

MgPm2Se4
Space group Pca2_1 (No. 29), 56 atoms in the conventional cell
Cell: a = 13.354 Å, b = 7.989 Å, c = 13.400 Å
Pm ×4 at 0.1074 0.8815 0.6858; neighbours 6 Se at 2.84–2.91 Å
Pm ×4 at 0.1281 0.3808 0.3258; neighbours 6 Se at 2.83–2.93 Å
Pm ×4 at 0.1337 0.6244 0.9911; neighbours 7 Se at 2.89–3.14 Å
Pm ×4 at 0.1355 0.1244 0.9916; neighbours 7 Se at 2.88–3.16 Å
Mg ×4 at 0.1064 0.3745 0.6911; neighbours 6 Se at 2.64–2.88 Å
Mg ×4 at 0.1271 0.8726 0.3203; neighbours 6 Se at 2.64–2.83 Å
Se ×4 at 0.0105 0.8798 0.8799; neighbours 1 Mg at 2.82 Å, 4 Pm at 2.88–3.02 Å
Se ×4 at 0.0326 0.3787 0.1289; neighbours 1 Mg at 2.83 Å, 4 Pm at 2.90–3.07 Å
Se ×4 at 0.0203 0.3682 0.8686; neighbours 2 Mg at 2.64–2.83 Å, 3 Pm at 2.88–3.03 Å
Se ×4 at 0.0442 0.8687 0.1386; neighbours 2 Mg at 2.67–2.88 Å, 3 Pm at 2.91–3.09 Å
Se ×4 at 0.2095 0.8733 0.4995; neighbours 1 Mg at 2.64 Å, 3 Pm at 2.85–2.89 Å
Se ×4 at 0.2096 0.3756 0.5226; neighbours 1 Mg at 2.64 Å, 3 Pm at 2.85–2.92 Å
Se ×4 at 0.2324 0.1255 0.7762; neighbours 2 Mg at 2.82–2.84 Å, 3 Pm at 2.84–3.16 Å
Se ×4 at 0.2285 0.6278 0.7771; neighbours 2 Mg at 2.81–2.84 Å, 3 Pm at 2.83–3.14 Å
Volume 178.7 Å³ per formula unit, formation energy -13.95 eV per formula unit